Relaxed crystal structures (computed, from a machine-learned potential, ±0.05 eV/atom)

NiAg3
Space group Pm-3m (No. 221), 4 atoms in the conventional cell
Cell: a = 3.937 Å
Ni ×1 at 0.0000 0.0000 0.0000; neighbours 12 Ag at 2.78 Å
Ag ×3 at 0.0000 0.5000 0.5000; neighbours 8 Ag at 2.78 Å, 4 Ni at 2.78 Å
Volume 61.0 Å³ per formula unit, formation energy 0.177 eV/atom

---

AgNiO2
Space group C2/m (No. 12), 8 atoms in the conventional cell
Cell: a = 5.207 Å, b = 2.840 Å, c = 6.177 Å, β = 100.30 °
Ni ×2 at 0.5000 0.0000 0.0000; neighbours 6 O at 1.90–2.07 Å
Ag ×2 at 0.0000 0.0000 0.5000; neighbours 2 O at 2.07 Å
O ×4 at 0.6168 0.5000 0.8385; neighbours 3 Ni at 1.90–2.07 Å, 1 Ag at 2.07 Å
Volume 44.9 Å³ per formula unit, formation energy -0.755 eV/atom

---

AgNiO2
Space group C2/c (No. 15), 16 atoms in the conventional cell
Cell: a = 2.843 Å, b = 5.202 Å, c = 12.186 Å, β = 90.20 °
Ni ×4 at 0.0000 0.0000 0.5000; neighbours 6 O at 1.90–2.06 Å
Ag ×4 at 0.0000 0.3605 0.7500; neighbours 2 O at 2.07 Å
O ×8 at 0.4990 0.1517 0.4196; neighbours 3 Ni at 1.90–2.06 Å, 1 Ag at 2.07 Å
Volume 45.1 Å³ per formula unit, formation energy -0.753 eV/atom

---

Ag2NiO2
Space group P-1 (No. 2), 5 atoms in the conventional cell
Cell: a = 2.843 Å, b = 2.931 Å, c = 8.170 Å, α = 86.71 °, β = 80.30 °, γ = 61.02 °
Ni ×1 at 0.0000 0.0000 0.0000; neighbours 6 O at 1.91–2.08 Å
Ag ×2 at 0.5794 0.2045 0.6403; neighbours 3 O at 2.32–2.65 Å
O ×2 at 0.2855 0.3066 0.1272; neighbours 3 Ni at 1.91–2.08 Å, 3 Ag at 2.32–2.65 Å
Volume 58.7 Å³ per formula unit, formation energy -0.588 eV/atom